# Polymorphs of Rb2CoO3 (computed, machine-learned potential, ±0.9 kcal/mol)

1) Cmce, 111.7 Å³ per formula unit, energy above the lowest 0.0 kcal/mol; a = 5.833 Å, b = 11.706 Å, c = 13.089 Å
   Rb: 7 O at 2.84–3.28 Å
   Co: 4 O at 1.75–1.84 Å
   O: 1 to 2 Co at 1.75–1.84 Å, 4 to 5 Rb at 2.84–3.28 Å
2) P2_1/c, 117.2 Å³ per formula unit, energy above the lowest 4.7 kcal/mol; a = 6.522 Å, b = 13.442 Å, c = 16.741 Å, β = 106.7 °
   Rb: 6 to 7 O at 2.72–3.67 Å
   Co: 4 O at 1.74–1.85 Å
   O: 1 to 2 Co at 1.74–1.85 Å, 2 to 5 Rb at 2.72–3.67 Å
3) Cmcm, 97.9 Å³ per formula unit, energy above the lowest 2.8 kcal/mol; a = 10.132 Å, b = 7.261 Å, c = 5.322 Å
   Rb: 8 O at 2.82–3.64 Å
   Co: 5 O at 1.79–1.88 Å
   O: 1 to 2 Co at 1.79–1.88 Å, 4 to 8 Rb at 2.82–3.64 Å


# Polymorphs of Rb2CrBr2Cl2 (±1.1 kcal/mol)

A) Cmce, 212.1 Å³ per formula unit, energy above the lowest 0.0 kcal/mol; a = 16.416 Å, b = 7.189 Å, c = 7.188 Å
   Rb (0.865, 0.500, 0.500): 4 Cl at 3.38 Å, 5 Br at 3.39–3.61 Å
   Cr (0.000, 0.000, 0.500): 4 Cl at 2.37–2.71 Å, 2 Br at 2.59 Å
   Br (0.658, 0.500, 0.500): 1 Cr at 2.59 Å, 5 Rb at 3.39–3.61 Å
   Cl (0.000, 0.767, 0.734): 2 Cr at 2.37–2.71 Å, 4 Rb at 3.38 Å
B) I4/mmm, 209.2 Å³ per formula unit, energy above the lowest 2.5 kcal/mol; a = 5.051 Å, c = 16.403 Å
   Rb (0.000, 0.000, 0.635): 4 Cl at 3.36 Å, 5 Br at 3.40–3.59 Å
   Cr (0.500, 0.500, 0.500): 4 Cl at 2.53 Å, 2 Br at 2.58 Å
   Br (0.000, 0.000, 0.843): 1 Cr at 2.58 Å, 5 Rb at 3.40–3.59 Å
   Cl (0.500, 0.000, 0.500): 2 Cr at 2.53 Å, 4 Rb at 3.36 Å


# Polymorphs of Rb2CrI2Cl2

a) Cmce, 232.6 Å³ per formula unit, relative energy 0.0 kcal/mol; a = 17.380 Å, b = 7.316 Å, c = 7.316 Å
   Rb (0.373, 0.000, 0.000): 4 Cl at 3.41 Å, 5 I at 3.67–3.71 Å
   Cr (0.500, 0.500, 0.000): 4 Cl at 2.38–2.79 Å, 2 I at 2.81 Å
   I (0.162, 0.000, 0.000): 1 Cr at 2.81 Å, 5 Rb at 3.67–3.71 Å
   Cl (0.000, 0.230, 0.770): 2 Cr at 2.38–2.79 Å, 4 Rb at 3.41 Å

b) P-1, 241.8 Å³ per formula unit, relative energy 8.1 kcal/mol; a = 4.545 Å, b = 7.736 Å, c = 8.181 Å, α = 109.7 °, β = 103.5 °, γ = 106.4 °
   Rb (0.531, 0.351, 0.687): 3 Cl at 3.14–3.21 Å, 5 I at 3.70–4.22 Å
   Cr (0.000, 0.000, 0.000): 2 Cl at 2.34 Å, 4 I at 2.83–3.34 Å
   I (0.210, 0.800, 0.720): 2 Cr at 2.83–3.34 Å, 5 Rb at 3.70–4.22 Å
   Cl (0.088, 0.265, 0.916): 1 Cr at 2.34 Å, 3 Rb at 3.14–3.21 Å


# Polymorphs of Rb2CuNbS4 (±1.2 kcal/mol)

A) Fddd, 217.7 Å³ per formula unit, relative energy 0.0 kcal/mol
   Rb: 8 S at 3.42–3.59 Å
   Nb: 4 S at 2.29 Å, 2 Cu at 2.78 Å
   Cu: 4 S at 2.33 Å, 2 Nb at 2.78 Å
   S: 1 Nb at 2.29 Å, 1 Cu at 2.33 Å, 4 Rb at 3.42–3.59 Å
B) Fddd, 218.1 Å³ per formula unit, relative energy 0.0 kcal/mol
   Rb: 8 S at 3.42–3.60 Å
   Nb: 4 S at 2.28 Å, 2 Cu at 2.78 Å
   Cu: 4 S at 2.34 Å, 2 Nb at 2.78 Å
   S: 1 Nb at 2.28 Å, 1 Cu at 2.34 Å, 4 Rb at 3.42–3.60 Å


# Polymorphs of Rb2FeOF5 (±7 meV/atom)

a) Cmcm, 147.2 Å³ per formula unit, relative energy 0 meV/atom; a = 8.484 Å, b = 8.288 Å, c = 8.375 Å
   Rb (0.229, 0.500, 0.000): 10 F at 2.88–3.03 Å, 2 O at 3.12 Å
   Fe (0.000, 0.227, 0.750): 1 O at 1.65 Å, 5 F at 1.80–1.89 Å
   O (0.000, 0.028, 0.750): 1 Fe at 1.65 Å, 4 Rb at 3.12 Å
   F (0.000, 0.456, 0.750): 1 Fe at 1.89 Å, 4 Rb at 2.88 Å
   F (0.788, 0.761, 0.250): 1 Fe at 1.80 Å, 4 Rb at 2.92–3.02 Å
   F (0.000, 0.236, 0.965): 1 Fe at 1.80 Å, 4 Rb at 2.94–3.03 Å
b) Cmcm, 151.1 Å³ per formula unit, relative energy 39 meV/atom; a = 9.311 Å, b = 8.274 Å, c = 7.847 Å
   Rb (0.249, 0.251, 0.250): 10 F at 2.88–3.13 Å, 2 O at 3.11 Å
   Fe (0.500, 0.500, 0.500): 6 F at 1.90–1.96 Å
   O (0.000, 0.503, 0.250): 4 Rb at 3.11 Å
   F (0.000, 0.770, 0.003): 1 Fe at 1.90 Å, 4 Rb at 3.04–3.06 Å
   F (0.295, 0.500, 0.500): 1 Fe at 1.91 Å, 4 Rb at 2.88 Å
   F (0.000, 0.003, 0.250): 2 Fe at 1.96 Å, 4 Rb at 3.09–3.13 Å


# Polymorphs of Rb2H3PSeO8

a) Pc, 213.5 Å³ per formula unit, energy above the lowest 0 meV/atom; a = 7.395 Å, b = 7.652 Å, c = 9.594 Å, β = 128.1 °
   Rb: 10 O at 2.83–3.71 Å
   P: 4 O at 1.47–1.57 Å
   H: 1 O at 1.01 Å
   Se: 4 O at 1.62–1.65 Å
   O: 0 to 1 Se at 1.62–1.65 Å, 2 to 3 Rb at 2.83–3.71 Å, 0 to 1 P at 1.47–1.57 Å, 0 to 1 H at 1.01 Å
b) P1, 215.2 Å³ per formula unit, energy above the lowest 5 meV/atom; a = 7.418 Å, b = 7.676 Å, c = 7.683 Å, α = 90.6 °, β = 90.6 °, γ = 100.3 °
   Rb: 9 O at 2.81–3.42 Å
   P: 4 O at 1.48–1.59 Å
   H: 1 O at 0.98–1.04 Å
   Se: 4 O at 1.61–1.71 Å
   O: 0 to 1 H at 0.98–1.04 Å, 0 to 1 P at 1.48–1.59 Å, 2 to 3 Rb at 2.81–3.42 Å, 0 to 1 Se at 1.61–1.71 Å